Mixtures of solids and their lowest-energy products at 0 K (computed)

Li2S + NiS: no products of lower energy found
AlI3 + Nd ⟶ Al + NdI3   -291 ± 10 kJ/mol
La2S3 + Th ⟶ 2 LaS + ThS   -112 ± 50 kJ/mol
TbF3 + 3 Na ⟶ Tb + 3 NaF   -31 ± 13 kJ/mol
MgS + Er ⟶ Mg + ErS   -99 ± 10 kJ/mol
SnBr4 + FeBr2: no products of lower energy found
5 AuCl3 + 3 Ta ⟶ 5 Au + 3 TaCl5   -2015 ± 40 kJ/mol
Bi2Te3 + As2Te3: no products of lower energy found